Relaxed crystal structure (computed, ±0.03 eV/atom)

### RbAlF4
Space group P4/mbm (No. 127), 12 atoms in the conventional cell
Cell: a = 5.080 Å, c = 6.256 Å
Rb ×2 at 0.5000 0.0000 0.5000
Al ×2 at 0.5000 0.5000 0.0000
F ×4 at 0.5000 0.5000 0.2806
F ×4 at 0.2045 0.7045 0.0000
Volume 80.7 Å³ per formula unit, formation energy -3.696 eV/atom
Same arrangement of atoms: KAlF4, RbFeF4